Relaxed crystal structures (computed, ±1.2 kcal/mol per atom)

### Ag12SI
Space group P1 (No. 1), 14 atoms in the conventional cell
Cell: a = 5.550 Å, b = 6.984 Å, c = 7.213 Å, α = 94.10 °, β = 111.35 °, γ = 92.22 °
Ag ×1 at 0.4146 0.0585 0.1945
Ag ×1 at 0.7037 0.9639 0.9083
Ag ×1 at 0.9587 0.6820 0.1510
Ag ×1 at 0.9798 0.1132 0.2911
Ag ×1 at 0.0541 0.3135 0.9527
Ag ×1 at 0.7502 0.8238 0.4447
Ag ×1 at 0.3045 0.8455 0.5238
Ag ×1 at 0.4153 0.4726 0.3201
Ag ×1 at 0.5931 0.1947 0.5965
Ag ×1 at 0.6758 0.5862 0.7452
Ag ×1 at 0.3800 0.6914 0.0043
Ag ×1 at 0.5950 0.3408 0.0131
S ×1 at 0.1251 0.9628 0.7980
I ×1 at 0.0501 0.4513 0.5568
Volume 259.1 Å³ per formula unit, formation energy 29 kcal/mol

---

### Ho5NiSb2
Space group Pnma (No. 62), 32 atoms in the conventional cell
Cell: a = 11.866 Å, b = 8.763 Å, c = 7.766 Å
Ho ×8 at 0.5664 0.0412 0.8180
Ho ×4 at 0.1977 0.7500 0.3733
Ho ×4 at 0.2095 0.2500 0.3425
Ho ×4 at 0.4992 0.2500 0.4554
Ni ×4 at 0.9856 0.2500 0.4202
Sb ×8 at 0.6723 0.9914 0.4277
Volume 201.9 Å³ per formula unit, formation energy -159 kcal/mol

---

### Ca2B3ClO8
Space group P2_1/c (No. 14), 56 atoms in the conventional cell
Cell: a = 7.918 Å, b = 7.582 Å, c = 12.655 Å, β = 101.64 °
Ca ×4 at 0.0293 0.6666 0.2160
Ca ×4 at 0.6082 0.8397 0.2416
B ×4 at 0.7250 0.5102 0.3738
B ×4 at 0.9073 0.7761 0.4248
B ×4 at 0.8306 0.9137 0.0634
Cl ×4 at 0.6010 0.5139 0.1406
O ×4 at 0.8387 0.9551 0.3890
O ×4 at 0.7405 0.0231 0.9864
O ×4 at 0.8497 0.6394 0.3492
O ×4 at 0.5490 0.5833 0.3309
O ×4 at 0.0251 0.8960 0.3871
O ×4 at 0.8367 0.9304 0.1699
O ×4 at 0.9205 0.7686 0.0337
O ×4 at 0.2698 0.8434 0.1852
Volume 186.0 Å³ per formula unit, formation energy -736 kcal/mol

---

### Sr3Pr2B4O12
Space group Pna2_1 (No. 33), 84 atoms in the conventional cell
Cell: a = 7.271 Å, b = 8.774 Å, c = 16.536 Å
Sr ×4 at 0.3221 0.3506 0.9271
Sr ×4 at 0.0371 0.3292 0.7217
Sr ×4 at 0.3041 0.3520 0.1756
Pr ×4 at 0.0286 0.3283 0.3838
Pr ×4 at 0.3183 0.4664 0.5545
B ×4 at 0.1593 0.0625 0.2608
B ×4 at 0.0151 0.3711 0.0490
B ×4 at 0.7249 0.3563 0.5520
B ×4 at 0.6719 0.4504 0.8467
O ×4 at 0.8094 0.4942 0.7945
O ×4 at 0.2456 0.7195 0.9796
O ×4 at 0.6161 0.2614 0.0458
O ×4 at 0.2717 0.2192 0.6211
O ×4 at 0.4613 0.0542 0.9785
O ×4 at 0.4525 0.0724 0.1218
O ×4 at 0.8912 0.0567 0.4027
O ×4 at 0.1050 0.1947 0.8473
O ×4 at 0.8895 0.0385 0.7016
O ×4 at 0.0780 0.2051 0.2612
O ×4 at 0.7083 0.9700 0.8180
O ×4 at 0.8606 0.9940 0.0527
Volume 263.7 Å³ per formula unit, formation energy -1597 kcal/mol